Relaxed crystal structures (computed, machine-learned potential, ±0.03 eV/atom)

NaNdMnWO6
Space group F-43m (No. 216), 40 atoms in the conventional cell
Cell: a = 7.887 Å
Na ×4 at 0.7500 0.7500 0.7500
Nd ×4 at 0.2500 0.2500 0.2500
Mn ×4 at 0.0000 0.5000 0.5000
W ×4 at 0.0000 0.5000 0.0000
O ×24 at 0.7598 0.5000 0.0000
Volume 122.6 Å³ per formula unit, formation energy -2.518 eV/atom
Same arrangement of atoms: CaHfTiSnO6, KSrBiWO6, KCaZrNbO6, SrEuDyNbO6

---

MgCl2O10
Space group P1 (No. 1), 26 atoms in the conventional cell
Cell: a = 4.253 Å, b = 6.994 Å, c = 13.827 Å, α = 90.48 °, β = 90.70 °, γ = 91.21 °
Mg ×1 at 0.4269 0.1081 0.3456
Mg ×1 at 0.3230 0.4537 0.8678
Cl ×1 at 0.8771 0.9464 0.4741
Cl ×1 at 0.8704 0.2732 0.9890
Cl ×1 at 0.4806 0.4240 0.5242
Cl ×1 at 0.2656 0.7789 0.0315
O ×1 at 0.9398 0.7463 0.4634
O ×1 at 0.9553 0.0483 0.3780
O ×1 at 0.8096 0.0765 0.9626
O ×1 at 0.2189 0.3102 0.9925
O ×1 at 0.7920 0.3694 0.5581
O ×1 at 0.4075 0.3708 0.4216
O ×1 at 0.9573 0.7148 0.0655
O ×1 at 0.3353 0.7213 0.9297
O ×1 at 0.5288 0.9727 0.4734
O ×1 at 0.7881 0.3978 0.9011
O ×1 at 0.5604 0.2548 0.2238
O ×1 at 0.2904 0.4169 0.7307
O ×1 at 0.3885 0.9533 0.2169
O ×1 at 0.8026 0.6313 0.2630
O ×1 at 0.7456 0.7630 0.6779
O ×1 at 0.2572 0.1197 0.6627
O ×1 at 0.0597 0.5618 0.2641
O ×1 at 0.5127 0.1012 0.1663
O ×1 at 0.7601 0.7617 0.7650
O ×1 at 0.1464 0.2240 0.7292
Volume 205.6 Å³ per formula unit, formation energy -0.275 eV/atom

---

Nd3NCl6
Space group Pbca (No. 61), 80 atoms in the conventional cell
Cell: a = 10.450 Å, b = 10.992 Å, c = 16.131 Å
Nd ×8 at 0.9865 0.2110 0.0477
Nd ×8 at 0.6599 0.9657 0.1769
Nd ×8 at 0.6411 0.5217 0.4367
N ×8 at 0.9484 0.0920 0.5607
Cl ×8 at 0.4706 0.8113 0.8748
Cl ×8 at 0.6290 0.4380 0.8397
Cl ×8 at 0.2512 0.2838 0.0455
Cl ×8 at 0.8965 0.9190 0.2728
Cl ×8 at 0.8312 0.2888 0.6874
Cl ×8 at 0.3587 0.9690 0.4470
Volume 231.6 Å³ per formula unit, formation energy -2.539 eV/atom

---

Ho5Re2O12
Space group C2/m (No. 12), 38 atoms in the conventional cell
Cell: a = 12.324 Å, b = 5.603 Å, c = 7.440 Å, β = 107.84 °
Ho ×4 at 0.8133 0.5000 0.6719
Ho ×2 at 0.5000 0.5000 0.0000
Ho ×4 at 0.6958 0.0000 0.8577
Re ×4 at 0.0000 0.2151 0.5000
O ×4 at 0.9990 0.5000 0.3220
O ×4 at 0.5013 0.5000 0.2942
O ×8 at 0.6659 0.2455 0.5850
O ×8 at 0.8463 0.7482 0.9266
Volume 244.5 Å³ per formula unit, formation energy -3.186 eV/atom

---

Relaxed crystal structures (±0.05 eV per atom)

SiO2
Space group R-3 (No. 148), 54 atoms in the conventional cell
Cell: a = 12.408 Å, c = 6.941 Å
Si ×18; neighbours 4 O at 1.60 Å
O ×18; neighbours 2 Si at 1.60 Å
O ×18; neighbours 2 Si at 1.61 Å
Volume 51.4 Å³ per formula unit, formation energy -9.48 eV per formula unit

---

SrCrRh2
Space group Fm-3m (No. 225), 16 atoms in the conventional cell
Cell: a = 6.553 Å
Sr ×4; neighbours 8 Rh at 2.84 Å, 6 Cr at 3.28 Å, 12 Sr at 4.63 Å
Cr ×4; neighbours 8 Rh at 2.84 Å, 6 Sr at 3.28 Å
Rh ×8; neighbours 4 Cr at 2.84 Å, 4 Sr at 2.84 Å, 6 Rh at 3.28 Å
Volume 70.4 Å³ per formula unit, formation energy 1.35 eV per formula unit
Same arrangement of atoms: NpScTc2, SmPd2Sn, TmPd2Pb, NdAg2Cd

---

CuCrZrS4
Space group P1 (No. 1), 28 atoms in the conventional cell
Cell: a = 3.567 Å, b = 11.573 Å, c = 12.763 Å, α = 88.78 °, β = 86.76 °, γ = 83.53 °
Zr ×1; neighbours 6 S at 2.47–2.63 Å
Zr ×1; neighbours 6 S at 2.50–2.93 Å
Zr ×1; neighbours 6 S at 2.48–3.10 Å
Zr ×1; neighbours 6 S at 2.49–3.00 Å
Cr ×1; neighbours 6 S at 2.35–2.52 Å
Cr ×1; neighbours 6 S at 2.37–2.53 Å
Cr ×1; neighbours 6 S at 2.38–2.50 Å
Cr ×1; neighbours 5 S at 2.36–2.41 Å
Cu ×1; neighbours 4 S at 2.33–2.36 Å
Cu ×1; neighbours 4 S at 2.29–2.41 Å
Cu ×1; neighbours 4 S at 2.32–2.39 Å
Cu ×1; neighbours 4 S at 2.26–2.35 Å
S ×1; neighbours 2 Cu at 2.29–2.36 Å, 2 Cr at 2.38 Å
S ×1; neighbours 3 Cu at 2.35 Å, 2 Zr at 2.51–2.59 Å
S ×1; neighbours 2 Cu at 2.26–2.32 Å, 2 Zr at 2.51 Å
S ×1; neighbours 2 Cu at 2.28–2.32 Å, 2 Zr at 2.54 Å
S ×1; neighbours 3 Cr at 2.35–2.38 Å
S ×1; neighbours 3 Cr at 2.40–2.45 Å, 1 Zr at 2.93 Å
S ×1; neighbours 2 Cr at 2.38–2.47 Å, 2 Zr at 2.63–3.10 Å
S ×1; neighbours 1 Cr at 2.47 Å, 3 Zr at 2.56–3.00 Å
S ×1; neighbours 1 Cr at 2.48 Å, 2 Zr at 2.48 Å
S ×1; neighbours 1 Cr at 2.48 Å, 2 Zr at 2.49–2.51 Å
S ×1; neighbours 2 Cr at 2.38–2.41 Å, 1 Zr at 2.47 Å
S ×1; neighbours 1 Cr at 2.44 Å, 2 Zr at 2.50 Å
S ×1; neighbours 2 Cu at 2.38–2.39 Å, 1 Zr at 2.50 Å, 2 Cr at 2.52 Å
S ×1; neighbours 2 Cu at 2.31–2.35 Å, 2 Cr at 2.47–2.53 Å, 1 Zr at 2.50 Å
S ×1; neighbours 1 Cu at 2.33 Å, 1 Cr at 2.36 Å, 2 Zr at 2.53–2.56 Å
S ×1; neighbours 2 Cu at 2.35–2.41 Å, 2 Cr at 2.47–2.50 Å, 1 Zr at 2.53 Å
Volume 130.7 Å³ per formula unit, formation energy -7.42 eV per formula unit